Relaxed crystal structures (calculated, ±0.7 kcal/mol per atom)

### KPrEuSbO6
Space group P4_2 (No. 77), 40 atoms in the conventional cell
Cell: a = 8.349 Å, c = 8.209 Å
K ×2 at 0.0000 0.0000 0.4888
K ×2 at 0.5000 0.5000 0.5227
Pr ×4 at 0.7423 0.2414 0.7445
Eu ×2 at 0.5000 0.0000 0.9963
Eu ×2 at 0.0000 0.5000 0.9306
Sb ×4 at 0.2469 0.7477 0.2494
O ×4 at 0.0214 0.7216 0.3235
O ×4 at 0.9824 0.7572 0.7081
O ×4 at 0.2651 0.5210 0.3094
O ×4 at 0.2081 0.4829 0.6961
O ×4 at 0.1902 0.6916 0.0228
O ×4 at 0.8062 0.6901 0.9769
Volume 143.1 Å³ per formula unit, formation energy -624 kcal/mol

### KPrEuSbO6
Space group F-43m (No. 216), 40 atoms in the conventional cell
Cell: a = 8.305 Å
K ×4 at 0.7500 0.7500 0.7500
Pr ×4 at 0.0000 0.5000 0.5000
Eu ×4 at 0.7500 0.7500 0.2500
Sb ×4 at 0.5000 0.5000 0.5000
O ×24 at 0.7628 0.0000 0.5000
Volume 143.2 Å³ per formula unit, formation energy -594 kcal/mol

### KSmEuSbO6
Space group P4_2 (No. 77), 40 atoms in the conventional cell
Cell: a = 8.294 Å, c = 8.136 Å
K ×2 at 0.5000 0.5000 0.4942
K ×2 at 0.0000 0.0000 0.5184
Sm ×4 at 0.2428 0.7423 0.2453
Eu ×2 at 0.5000 0.0000 0.9949
Eu ×2 at 0.0000 0.5000 0.9315
Sb ×4 at 0.7471 0.2476 0.7494
O ×4 at 0.2277 0.4814 0.3188
O ×4 at 0.2482 0.5154 0.7069
O ×4 at 0.1927 0.6946 0.9797
O ×4 at 0.8069 0.6931 0.0201
O ×4 at 0.9813 0.7565 0.3111
O ×4 at 0.0150 0.7154 0.6993
Volume 139.9 Å³ per formula unit, formation energy -630 kcal/mol

### KEuWSbO6
Space group R3 (No. 146), 30 atoms in the conventional cell
Cell: a = 5.731 Å, c = 16.709 Å
K ×3 at 0.0000 0.0000 0.2745
Eu ×3 at 0.6667 0.3333 0.1188
Sb ×3 at 0.0000 0.0000 0.0299
W ×3 at 0.3333 0.6667 0.1683
O ×9 at 0.0235 0.5744 0.2182
O ×9 at 0.6533 0.7584 0.0848
Volume 158.4 Å³ per formula unit, formation energy -526 kcal/mol

### KEuYSbO6
Space group F-43m (No. 216), 40 atoms in the conventional cell
Cell: a = 8.211 Å
K ×4 at 0.2500 0.2500 0.2500
Eu ×4 at 0.2500 0.2500 0.7500
Y ×4 at 0.5000 0.5000 0.5000
Sb ×4 at 0.5000 0.5000 0.0000
O ×24 at 0.2369 0.5000 0.5000
Volume 138.4 Å³ per formula unit, formation energy -600 kcal/mol

### KSrEuSeO6
Space group F-43m (No. 216), 40 atoms in the conventional cell
Cell: a = 8.051 Å
K ×4 at 0.0000 0.5000 0.5000
Sr ×4 at 0.0000 0.5000 0.0000
Eu ×4 at 0.7500 0.7500 0.7500
Se ×4 at 0.7500 0.2500 0.7500
O ×24 at 0.0277 0.7500 0.7500
Volume 130.5 Å³ per formula unit, formation energy -511 kcal/mol

### KEuSnWO6
Space group R3m (No. 160), 30 atoms in the conventional cell
Cell: a = 6.070 Å, c = 14.102 Å
K ×3 at 0.3333 0.6667 0.9100
Eu ×3 at 0.3333 0.6667 0.6583
Sn ×3 at 0.3333 0.6667 0.3706
W ×3 at 0.3333 0.6667 0.1573
O ×9 at 0.4746 0.5254 0.2608
O ×9 at 0.1812 0.8188 0.0967
Volume 150.0 Å³ per formula unit, formation energy -556 kcal/mol

### KEuSnWO6
Space group Ama2 (No. 40), 40 atoms in the conventional cell
Cell: a = 8.258 Å, b = 8.453 Å, c = 8.361 Å
K ×4 at 0.0000 0.0000 0.0053
Eu ×4 at 0.2500 0.7671 0.2623
Sn ×4 at 0.5000 0.0000 0.5695
W ×4 at 0.7500 0.2442 0.7510
O ×4 at 0.7500 0.9575 0.2598
O ×4 at 0.7500 0.9971 0.6966
O ×4 at 0.7500 0.7052 0.4679
O ×4 at 0.2500 0.7391 0.5189
O ×8 at 0.5194 0.2033 0.7341
Volume 145.9 Å³ per formula unit, formation energy -553 kcal/mol